# Crystal structures (calculated, ±0.05 eV per atom)

### TiFe2Al
Space group P4/mmm (No. 123), 4 atoms in the conventional cell
Cell: a = 2.942 Å, c = 5.777 Å
Ti ×1 at 0.5000 0.5000 0.5000; neighbours 8 Fe at 2.54 Å, 2 Al at 2.89 Å, 4 Ti at 2.94 Å
Al ×1 at 0.5000 0.5000 0.0000; neighbours 8 Fe at 2.52 Å, 2 Ti at 2.89 Å, 4 Al at 2.94 Å
Fe ×2 at 0.0000 0.0000 0.2466; neighbours 4 Al at 2.52 Å, 4 Ti at 2.54 Å, 6 Fe at 2.85–2.94 Å
Volume 50.0 Å³ per formula unit, formation energy -1.26 eV per formula unit

### MgCl2
Space group I4_1/amd (No. 141), 12 atoms in the conventional cell, origin choice 2
Cell: a = 4.991 Å, c = 10.741 Å
Mg ×4 at 0.0000 0.7500 0.6250; neighbours 6 Cl at 2.44–2.51 Å
Cl ×8 at 0.5000 0.7500 0.6477; neighbours 3 Mg at 2.44–2.51 Å
Volume 66.9 Å³ per formula unit, formation energy -6.52 eV per formula unit

### WH3
Space group P2_1/m (No. 11), 8 atoms in the conventional cell
Cell: a = 3.032 Å, b = 3.027 Å, c = 6.489 Å, β = 102.99 °
H ×2 at 0.5393 0.7500 0.6751; neighbours 2 W at 1.91 Å
H ×2 at 0.9170 0.7500 0.3238; neighbours 2 W at 1.89–1.91 Å
H ×2 at 0.9230 0.2500 0.1344; neighbours 5 W at 1.79–2.35 Å
W ×2 at 0.6670 0.2500 0.8574; neighbours 9 H at 1.79–2.35 Å, 4 W at 2.75–2.85 Å
Volume 29.0 Å³ per formula unit, formation energy 1.15 eV per formula unit

### LiCoP4O12
Space group P2_1 (No. 4), 36 atoms in the conventional cell
Cell: a = 5.115 Å, b = 13.168 Å, c = 7.115 Å, β = 99.14 °
Li ×2 at 0.3621 0.0458 0.3795; neighbours 3 O at 1.82–2.06 Å
Co ×2 at 0.5246 0.2201 0.0895; neighbours 6 O at 1.90–2.04 Å
P ×2 at 0.7909 0.3322 0.4628; neighbours 4 O at 1.46–1.61 Å
P ×2 at 0.9687 0.8660 0.8797; neighbours 4 O at 1.48–1.58 Å
P ×2 at 0.9892 0.0834 0.0087; neighbours 4 O at 1.49–1.58 Å
P ×2 at 0.1511 0.1881 0.6859; neighbours 4 O at 1.46–1.60 Å
O ×2 at 0.0056 0.7910 0.3620; neighbours 2 P at 1.58 Å
O ×2 at 0.9556 0.1273 0.8005; neighbours 2 P at 1.57–1.60 Å
O ×2 at 0.1582 0.7884 0.9718; neighbours 1 P at 1.49 Å, 1 Co at 1.96 Å
O ×2 at 0.3160 0.3502 0.1105; neighbours 1 P at 1.48 Å, 1 Co at 2.04 Å
O ×2 at 0.6063 0.7155 0.1761; neighbours 1 P at 1.50 Å, 1 Co at 1.90 Å
O ×2 at 0.2687 0.5892 0.9202; neighbours 1 P at 1.49 Å, 1 Co at 2.03 Å
O ×2 at 0.6579 0.2417 0.3577; neighbours 1 P at 1.51 Å, 1 Co at 1.94 Å
O ×2 at 0.2286 0.1253 0.1338; neighbours 1 P at 1.50 Å, 1 Co at 2.03 Å, 1 Li at 2.06 Å
O ×2 at 0.9883 0.3822 0.3336; neighbours 2 P at 1.58–1.61 Å
O ×2 at 0.6324 0.4122 0.5328; neighbours 1 P at 1.46 Å, 1 Li at 1.87 Å
O ×2 at 0.1835 0.1312 0.5154; neighbours 1 P at 1.46 Å, 1 Li at 1.82 Å
O ×2 at 0.9351 0.4691 0.0201; neighbours 2 P at 1.58 Å
Volume 236.6 Å³ per formula unit, formation energy -40.54 eV per formula unit

* * *

# Crystal structures (±1.2 kcal/mol per atom)

NdIn
Space group Pm-3m (No. 221), 2 atoms in the conventional cell
Cell: a = 3.815 Å
Nd ×1 at 0.0000 0.0000 0.0000
In ×1 at 0.5000 0.5000 0.5000
Volume 55.5 Å³ per formula unit, formation energy -29 kcal/mol
Same arrangement of atoms: HoCu, ReAl, EuCu, ErHg

HoIrIn
Space group P-62m (No. 189), 9 atoms in the conventional cell
Cell: a = 7.384 Å, c = 3.900 Å
Ho ×3 at 0.5943 0.5943 0.0000
In ×3 at 0.0000 0.7429 0.5000
Ir ×1 at 0.0000 0.0000 0.0000
Ir ×2 at 0.6667 0.3333 0.5000
Volume 61.4 Å³ per formula unit, formation energy -54 kcal/mol
Same arrangement of atoms: MgSmPd, TmNiIn, HfRuGe, SmRhIn

Tl2Ca2O5
Space group P2_1/c (No. 14), 36 atoms in the conventional cell
Cell: a = 5.810 Å, b = 13.430 Å, c = 6.661 Å, β = 106.58 °
Ca ×4 at 0.0474 0.1118 0.6364
Ca ×4 at 0.4381 0.7612 0.7374
Tl ×4 at 0.0447 0.3861 0.6381
Tl ×2 at 0.5000 0.0000 0.5000
Tl ×2 at 0.5000 0.5000 0.5000
O ×4 at 0.6656 0.6429 0.5402
O ×4 at 0.6588 0.8560 0.5385
O ×4 at 0.8458 0.2558 0.5818
O ×4 at 0.2249 0.9471 0.6799
O ×4 at 0.2050 0.5372 0.6784
Volume 124.5 Å³ per formula unit, formation energy -407 kcal/mol

SmMnB4
Space group Pbam (No. 55), 24 atoms in the conventional cell
Cell: a = 5.954 Å, b = 11.520 Å, c = 3.452 Å
Sm ×4 at 0.8753 0.1508 0.0000
Mn ×4 at 0.8737 0.4167 0.0000
B ×4 at 0.5251 0.1897 0.5000
B ×4 at 0.8881 0.5459 0.5000
B ×4 at 0.7789 0.8170 0.5000
B ×4 at 0.8601 0.9675 0.5000
Volume 59.2 Å³ per formula unit, formation energy -86 kcal/mol

Li2Mn2Cr3O12
Space group Pbcn (No. 60), 76 atoms in the conventional cell
Cell: a = 12.710 Å, b = 9.130 Å, c = 9.177 Å
Li ×8 at 0.1852 0.2173 0.7724
Mn ×8 at 0.1184 0.2527 0.4644
Cr ×4 at 0.0000 0.4548 0.7500
Cr ×8 at 0.1463 0.1016 0.1042
O ×8 at 0.0236 0.1386 0.0705
O ×8 at 0.0590 0.5562 0.8708
O ×8 at 0.0894 0.3477 0.6697
O ×8 at 0.1634 0.0788 0.6105
O ×8 at 0.1803 0.1745 0.2625
O ×8 at 0.2204 0.8295 0.4718
Volume 266.2 Å³ per formula unit, formation energy -844 kcal/mol

SmAg2Al
Space group Fm-3m (No. 225), 16 atoms in the conventional cell
Cell: a = 6.850 Å
Sm ×4 at 0.5000 0.5000 0.5000
Al ×4 at 0.0000 0.0000 0.0000
Ag ×8 at 0.7500 0.7500 0.7500
Volume 80.4 Å³ per formula unit, formation energy -27 kcal/mol
Same arrangement of atoms: HoNbOs2, TbDyRh2, HoZrOs2, ErThTc2